# Relaxed crystal structures (computed, ±5 kJ/mol per atom)

Li3Al2
Space group R-3m (No. 166), 15 atoms in the conventional cell
Cell: a = 4.445 Å, c = 14.125 Å
Li ×6 at 0.6667 0.3333 0.9306
Li ×3 at 0.0000 0.0000 0.0000
Al ×6 at 0.3333 0.6667 0.8634
Volume 80.6 Å³ per formula unit, formation energy -93 kJ/mol

Li2Al
Space group Cmcm (No. 63), 12 atoms in the conventional cell
Cell: a = 4.599 Å, b = 9.649 Å, c = 4.449 Å
Li ×4 at 0.5000 0.2584 0.7500
Li ×4 at 0.0000 0.4094 0.7500
Al ×4 at 0.0000 0.0756 0.7500
Volume 49.4 Å³ per formula unit, formation energy -49 kJ/mol

LiLu2Al
Space group Fm-3m (No. 225), 16 atoms in the conventional cell
Cell: a = 7.088 Å
Li ×4 at 0.0000 0.0000 0.0000
Lu ×8 at 0.2500 0.2500 0.2500
Al ×4 at 0.5000 0.0000 0.0000
Volume 89.0 Å³ per formula unit, formation energy -90 kJ/mol
Same arrangement of atoms: MgEr2Cd, Ca2PdAg, NaCa2In, Ba2CdTl

LiMg14Al
Space group Amm2 (No. 38), 32 atoms in the conventional cell
Cell: a = 10.209 Å, b = 6.319 Å, c = 10.889 Å
Li ×2 at 0.5000 0.0000 0.6666
Mg ×2 at 0.0000 0.5000 0.6667
Mg ×2 at 0.0000 0.0000 0.6660
Mg ×4 at 0.5000 0.2470 0.9132
Mg ×4 at 0.0000 0.2509 0.9176
Mg ×8 at 0.2577 0.2496 0.0854
Mg ×4 at 0.2549 0.5000 0.8329
Mg ×4 at 0.2494 0.0000 0.8336
Al ×2 at 0.5000 0.5000 0.6651
Volume 351.2 Å³ per formula unit, formation energy -8 kJ/mol

LiMg6Al
Space group Amm2 (No. 38), 16 atoms in the conventional cell
Cell: a = 5.021 Å, b = 6.257 Å, c = 10.804 Å
Li ×2 at 0.0000 0.5000 0.1665
Mg ×4 at 0.0000 0.7516 0.9155
Mg ×4 at 0.5000 0.7508 0.0860
Mg ×2 at 0.5000 0.5000 0.8321
Mg ×2 at 0.5000 0.5000 0.3324
Al ×2 at 0.0000 0.5000 0.6658
Volume 169.7 Å³ per formula unit, formation energy -8 kJ/mol

LiMg16Al12
Space group I-43m (No. 217), 58 atoms in the conventional cell
Cell: a = 10.469 Å
Li ×2 at 0.5000 0.5000 0.5000
Mg ×24 at 0.9581 0.3570 0.3570
Mg ×8 at 0.1691 0.1691 0.1691
Al ×24 at 0.7230 0.0908 0.0908
Volume 573.6 Å³ per formula unit, formation energy -108 kJ/mol
Same arrangement of atoms: Mg16Al12Br, Mg16Al12Te, Mg16ZnAl12, Mg16Al12Ga

LiMg2Al
Space group Immm (No. 71), 8 atoms in the conventional cell
Cell: a = 2.945 Å, b = 5.148 Å, c = 11.653 Å
Li ×2 at 0.0000 0.5000 0.0000
Mg ×4 at 0.0000 0.5000 0.7460
Al ×2 at 0.0000 0.5000 0.5000
Volume 88.3 Å³ per formula unit, formation energy 90 kJ/mol

LiMg16Al12
Space group Cm (No. 8), 58 atoms in the conventional cell
Cell: a = 10.456 Å, b = 14.734 Å, c = 9.066 Å, β = 125.08 °
Li ×2 at 0.8163 0.5000 0.7068
Mg ×2 at 0.1035 0.5000 0.2892
Mg ×2 at 0.5093 0.5000 0.6571
Mg ×2 at 0.4985 0.5000 0.9978
Mg ×2 at 0.8418 0.5000 0.3426
Mg ×4 at 0.0389 0.6399 0.9974
Mg ×4 at 0.9432 0.6567 0.6026
Mg ×4 at 0.3419 0.6575 0.3977
Mg ×4 at 0.3274 0.6724 0.0009
Mg ×4 at 0.6989 0.6974 0.6851
Mg ×4 at 0.0148 0.6986 0.3167
Al ×2 at 0.3142 0.5000 0.1800
Al ×2 at 0.1308 0.5000 0.8173
Al ×4 at 0.7764 0.5908 0.0013
Al ×4 at 0.5939 0.5924 0.3691
Al ×4 at 0.2273 0.5930 0.6340
Al ×4 at 0.9979 0.1844 0.8151
Al ×4 at 0.1822 0.1844 0.1846
Volume 571.5 Å³ per formula unit, formation energy -107 kJ/mol


# Relaxed crystal structures (±1.2 kcal/mol per atom)

### LiMg17Al11
Space group Cm (No. 8), 58 atoms in the conventional cell
Cell: a = 10.496 Å, b = 14.791 Å, c = 9.074 Å, β = 125.15 °
Li ×2 at 0.8653 0.5000 0.1831
Mg ×2 at 0.4970 0.5000 0.3463
Mg ×2 at 0.1816 0.5000 0.2858
Mg ×2 at 0.5024 0.5000 0.0019
Mg ×2 at 0.1563 0.5000 0.6535
Mg ×2 at 0.8985 0.5000 0.7157
Mg ×4 at 0.9589 0.6434 0.9997
Mg ×4 at 0.0526 0.6577 0.3951
Mg ×4 at 0.6597 0.6582 0.6002
Mg ×4 at 0.6731 0.6710 0.0017
Mg ×4 at 0.9867 0.6991 0.6849
Mg ×4 at 0.2997 0.6990 0.3155
Al ×2 at 0.6878 0.5000 0.8215
Al ×4 at 0.2233 0.5908 0.9983
Al ×4 at 0.7731 0.5923 0.3689
Al ×4 at 0.9093 0.0925 0.6319
Al ×4 at 0.0010 0.1828 0.1863
Al ×4 at 0.8179 0.1828 0.8136
Volume 576.0 Å³ per formula unit, formation energy −20 kcal/mol

---

### LiMg14Al
Space group P-6m2 (No. 187), 16 atoms in the conventional cell
Cell: a = 6.302 Å, c = 10.214 Å
Li ×1 at 0.0000 0.0000 0.5000
Mg ×3 at 0.9970 0.4985 0.0000
Mg ×3 at 0.0016 0.5008 0.5000
Mg ×6 at 0.1648 0.8352 0.2467
Mg ×2 at 0.6667 0.3333 0.2517
Al ×1 at 0.0000 0.0000 0.0000
Volume 351.3 Å³ per formula unit, formation energy −1 kcal/mol

---

### LiMgAlMo3O12
Space group P-1 (No. 2), 36 atoms in the conventional cell
Cell: a = 6.663 Å, b = 6.751 Å, c = 11.324 Å, α = 77.44 °, β = 85.90 °, γ = 77.62 °
Li ×2 at 0.6703 0.4376 0.5842
Mg ×2 at 0.7007 0.8420 0.9771
Al ×2 at 0.3075 0.7659 0.6283
Mo ×2 at 0.1997 0.2862 0.6858
Mo ×2 at 0.7499 0.9057 0.6453
Mo ×2 at 0.7430 0.3008 0.0558
O ×2 at 0.6681 0.3205 0.2072
O ×2 at 0.2884 0.0474 0.6369
O ×2 at 0.7113 0.5467 0.9606
O ×2 at 0.6102 0.1394 0.9989
O ×2 at 0.9986 0.1800 0.0567
O ×2 at 0.6793 0.9502 0.7876
O ×2 at 0.3382 0.4876 0.6057
O ×2 at 0.0149 0.7978 0.6393
O ×2 at 0.2330 0.2465 0.8396
O ×2 at 0.6031 0.7319 0.6119
O ×2 at 0.7023 0.1521 0.5424
O ×2 at 0.9412 0.3649 0.6581
Volume 242.7 Å³ per formula unit, formation energy −993 kcal/mol